## Polymorphs of Li2NiO2F (computed, ±7 meV/atom)

1) P1, 49.4 Å³ per formula unit, energy above the lowest 80 meV/atom; a = 4.933 Å, b = 4.940 Å, c = 9.430 Å, α = 85.8 °, β = 80.6 °, γ = 60.6 °
   Li: 2 to 4 O at 1.94–2.22 Å, 2 to 4 F at 1.99–2.13 Å
   Ni: 2 to 6 O at 1.81–2.06 Å, 0 to 4 F at 1.97–2.06 Å
   O: 1 to 3 Ni at 1.81–2.06 Å, 3 to 5 Li at 1.94–2.22 Å
   F: 5 Li at 1.99–2.13 Å, 1 Ni at 1.97–2.06 Å
2) C2/m, 48.9 Å³ per formula unit, energy above the lowest 0 meV/atom; a = 5.051 Å, b = 2.769 Å, c = 13.984 Å, β = 92.0 °
   Li: 0 to 6 O at 2.08–2.10 Å, 0 to 6 F at 1.96–2.06 Å
   Ni: 6 O at 1.89–2.10 Å
   O: 3 Ni at 1.89–2.10 Å, 3 Li at 2.08–2.10 Å
   F: 6 Li at 1.96–2.06 Å
3) Cc, 49.8 Å³ per formula unit, energy above the lowest 118 meV/atom; a = 8.053 Å, b = 5.765 Å, c = 9.434 Å, β = 114.6 °
   Li: 4 O at 1.93–2.22 Å, 2 F at 1.92–2.14 Å
   Ni: 4 O at 1.85–1.97 Å, 2 F at 2.03–2.21 Å
   O: 2 Ni at 1.85–1.97 Å, 4 Li at 1.93–2.22 Å
   F: 4 Li at 1.92–2.14 Å, 2 Ni at 2.03–2.21 Å

## Polymorphs of Li2NiP2O8

a) P2_1, 167.6 Å³ per formula unit, relative energy 79 meV/atom
   Li: 4 O at 1.87–2.12 Å
   Ni: 4 O at 1.79–1.91 Å
   P: 4 O at 1.50–1.58 Å
   O: 1 P at 1.50–1.58 Å, 0 to 1 Ni at 1.79–1.91 Å, 0 to 2 Li at 1.87–2.12 Å

b) P2_1, 134.0 Å³ per formula unit, relative energy 0 meV/atom
   Li: 4 to 5 O at 1.84–2.43 Å
   Ni: 6 O at 1.83–1.91 Å
   P: 4 O at 1.49–1.57 Å
   O: 1 P at 1.49–1.57 Å, 0 to 3 Li at 1.84–2.43 Å, 0 to 1 Ni at 1.83–1.91 Å

c) Cm, 125.8 Å³ per formula unit, relative energy 7 meV/atom
   Li: 4 O at 1.88–2.18 Å
   Ni: 6 O at 1.83–1.90 Å
   P: 4 O at 1.47–1.58 Å
   O: 1 P at 1.47–1.58 Å, 0 to 1 Ni at 1.83–1.90 Å, 0 to 2 Li at 1.88–2.18 Å